## Relaxed crystal structures (calculated, from a machine-learned potential, ±0.05 eV/atom)

TbAl2
Space group Fd-3m (No. 227), 24 atoms in the conventional cell, origin choice 2
Cell: a = 7.837 Å
Tb ×8 at 0.3750 0.8750 0.8750; neighbours 12 Al at 3.25 Å, 4 Tb at 3.39 Å
Al ×16 at 0.5000 0.5000 0.0000; neighbours 6 Al at 2.77 Å, 6 Tb at 3.25 Å
Volume 60.2 Å³ per formula unit, formation energy -0.578 eV/atom
Same arrangement of atoms: Nb2Cr, TmPt2, NpNi2, PuCo2

Tb2Ni2Cd
Space group P4/mbm (No. 127), 10 atoms in the conventional cell
Cell: a = 7.356 Å, c = 3.648 Å
Tb ×4 at 0.6746 0.1746 0.5000; neighbours 6 Ni at 2.81–2.86 Å, 4 Cd at 3.27 Å, 7 Tb at 3.63–3.84 Å
Cd ×2 at 0.0000 0.0000 0.0000; neighbours 4 Ni at 2.93 Å, 8 Tb at 3.27 Å
Ni ×4 at 0.1203 0.6203 0.0000; neighbours 1 Ni at 2.50 Å, 6 Tb at 2.81–2.86 Å, 2 Cd at 2.93 Å
Volume 98.7 Å³ per formula unit, formation energy -0.427 eV/atom
Same arrangement of atoms: Nd2Rh2Cd, MgHo2Ni2, Ho2Au2In, U2Co2Ga

ZnH2O2
Space group P2_12_12_1 (No. 19), 20 atoms in the conventional cell
Cell: a = 4.846 Å, b = 5.087 Å, c = 8.522 Å
Zn ×4 at 0.0710 0.6481 0.6240; neighbours 4 O at 1.94–1.97 Å
H ×4 at 0.2471 0.1826 0.6531; neighbours 1 O at 0.98 Å
H ×4 at 0.0300 0.6387 0.3430; neighbours 1 O at 0.98 Å
O ×4 at 0.1742 0.3184 0.7231; neighbours 1 H at 0.98 Å, 2 Zn at 1.94–1.97 Å
O ×4 at 0.8837 0.6189 0.4214; neighbours 1 H at 0.98 Å, 2 Zn at 1.96 Å
Volume 52.5 Å³ per formula unit, formation energy -1.403 eV/atom

Li2NiSiO4
Space group C2 (No. 5), 32 atoms in the conventional cell
Cell: a = 7.614 Å, b = 7.178 Å, c = 6.124 Å, β = 91.91 °
Li ×2 at 0.0000 0.8199 0.5000; neighbours 4 O at 1.95–2.01 Å
Li ×2 at 0.0000 0.1830 0.0000; neighbours 4 O at 1.94–2.04 Å
Li ×4 at 0.1881 0.4985 0.2375; neighbours 4 O at 1.90–2.00 Å
Si ×2 at 0.0000 0.8237 0.0000; neighbours 4 O at 1.63 Å
Si ×2 at 0.0000 0.1761 0.5000; neighbours 4 O at 1.63 Å
Ni ×4 at 0.1770 0.5029 0.7358; neighbours 4 O at 1.94–1.97 Å
O ×4 at 0.3319 0.5355 0.4940; neighbours 1 Si at 1.63 Å, 2 Li at 1.90–2.01 Å, 1 Ni at 1.94 Å
O ×4 at 0.3300 0.4627 0.9908; neighbours 1 Si at 1.63 Å, 2 Li at 1.90–2.04 Å, 1 Ni at 1.94 Å
O ×4 at 0.9977 0.6933 0.7822; neighbours 1 Si at 1.63 Å, 2 Li at 1.95–1.99 Å, 1 Ni at 1.96 Å
O ×4 at 0.9966 0.3060 0.7179; neighbours 1 Si at 1.63 Å, 2 Li at 1.94–2.00 Å, 1 Ni at 1.97 Å
Volume 83.6 Å³ per formula unit, formation energy -2.401 eV/atom

BaCaFe24O38
Space group P-6m2 (No. 187), 64 atoms in the conventional cell
Cell: a = 5.863 Å, c = 22.843 Å
Ba ×1 at 0.0000 0.0000 0.5000; neighbours 12 O at 2.84–2.94 Å
Ca ×1 at 0.3333 0.6667 0.0000; neighbours 12 O at 2.73–2.94 Å
Fe ×6 at 0.4982 0.9963 0.8614; neighbours 6 O at 1.91–2.09 Å
Fe ×6 at 0.8345 0.6691 0.6422; neighbours 6 O at 1.92–2.09 Å
Fe ×2 at 0.3333 0.6667 0.7240; neighbours 4 O at 1.89 Å
Fe ×2 at 0.0000 0.0000 0.7789; neighbours 4 O at 1.88 Å
Fe ×2 at 0.6667 0.3333 0.7520; neighbours 6 O at 1.99 Å
Fe ×2 at 0.3333 0.6667 0.5601; neighbours 6 O at 1.96–2.06 Å
Fe ×2 at 0.0000 0.0000 0.9416; neighbours 6 O at 1.96–2.04 Å, 1 Fe at 2.67 Å
Fe ×1 at 0.6667 0.3333 0.5000; neighbours 5 O at 1.85–2.25 Å
Fe ×1 at 0.6667 0.3333 0.0000; neighbours 5 O at 1.85–2.19 Å
O ×6 at 0.1636 0.3273 0.6011; neighbours 3 Fe at 1.92–1.96 Å, 1 Ba at 2.84 Å
O ×6 at 0.1736 0.3471 0.9038; neighbours 3 Fe at 1.91–1.96 Å, 1 Ca at 2.73 Å
O ×2 at 0.6667 0.3333 0.5985; neighbours 4 Fe at 1.98–2.25 Å
O ×2 at 0.6667 0.3333 0.9040; neighbours 4 Fe at 1.97–2.19 Å
O ×3 at 0.4844 0.9688 0.5000; neighbours 3 Fe at 1.85–2.06 Å, 2 Ba at 2.94 Å
O ×3 at 0.8487 0.6973 0.0000; neighbours 3 Fe at 1.85–2.04 Å, 2 Ca at 2.94 Å
O ×2 at 0.3333 0.6667 0.8065; neighbours 4 Fe at 1.89–2.09 Å
O ×2 at 0.0000 0.0000 0.6965; neighbours 4 Fe at 1.88–2.09 Å
O ×6 at 0.5111 0.0222 0.6989; neighbours 4 Fe at 1.89–2.09 Å
O ×6 at 0.8231 0.6462 0.8050; neighbours 4 Fe at 1.89–2.09 Å
Volume 680.1 Å³ per formula unit, formation energy -1.819 eV/atom

PdSe8Cl2
Space group Pbca (No. 61), 44 atoms in the conventional cell
Cell: a = 8.898 Å, b = 13.653 Å, c = 9.533 Å
Pd ×4 at 0.0000 0.0000 0.5000; neighbours 2 Cl at 2.30 Å, 2 Se at 2.42 Å
Se ×8 at 0.7954 0.1165 0.5173; neighbours 2 Se at 2.35–2.42 Å, 1 Pd at 2.42 Å
Se ×8 at 0.6224 0.0287 0.6555; neighbours 2 Se at 2.34 Å
Se ×8 at 0.4105 0.3726 0.1196; neighbours 2 Se at 2.31–2.34 Å
Se ×8 at 0.5874 0.7265 0.6835; neighbours 2 Se at 2.31–2.42 Å
Cl ×8 at 0.3988 0.8912 0.8419; neighbours 1 Pd at 2.30 Å
Volume 289.5 Å³ per formula unit, formation energy -0.208 eV/atom